Isostructural Mg6RCO8, R = Ti, V, Co and Zn, Amm2 (No. 38) (calculated, machine-learned potential, ±0.03 eV/atom)

compound,a (Å),b (Å),c (Å),volume per formula unit (Å³),R–O distance (Å),formation energy (eV/atom)
Mg6TiCO8,9.175,5.919,5.722,155.4,2.07,-2.540
Mg6VCO8,8.935,5.841,5.855,152.8,2.12,-2.503
Mg6CoCO8,8.924,5.849,5.776,150.7,2.06,-2.413
Mg6ZnCO8,8.888,5.841,5.809,150.8,2.06,-2.482

* * *

Isostructural Mg6LSi, L = Ti, V, Cr and Fe, Amm2 (No. 38) (±0.05 eV per atom)

compound: Mg6TiSi, Mg6VSi, Mg6CrSi, Mg6FeSi
a (Å): 4.795, 4.819, 4.832, 4.776
b (Å): 6.239, 6.151, 6.169, 6.085
c (Å): 10.655, 10.536, 10.581, 10.431
volume per formula unit (Å³): 159.4, 156.2, 157.7, 151.6
L–Si distance (Å): 2.81, 2.84, 2.89, 2.83
formation energy from the elements (eV per formula unit): 0.61, 1.20, 1.14, 1.25

* * *

Isostructural Mg6NiQO8, Q = Cr, Mn, Fe and Co, P4/mmm (No. 123) (±0.7 kcal/mol per atom)

| compound | a (Å) | c (Å) | volume per formula unit (Å³) | Q–O distance (Å) | energy of formation (kcal/mol) |
| --- | --- | --- | --- | --- | --- |
| Mg6NiCrO8 | 4.223 | 8.327 | 148.5 | 2.08 | -996 |
| Mg6NiMnO8 | 4.218 | 8.428 | 150.0 | 2.11 | -1013 |
| Mg6NiFeO8 | 4.195 | 8.410 | 148.0 | 2.10 | -986 |
| Mg6NiCoO8 | 4.189 | 8.380 | 147.1 | 2.09 | -980 |

* * *

Isostructural Mg6GSn, G = Ti, Cr, Fe, Co and Ni, Amm2 (No. 38) (±0.05 eV/atom)

{"compound": "Mg6TiSn", "a (Å)": "4.949", "b (Å)": "6.343", "c (Å)": "10.864", "formation energy (eV/atom)": "-0.003"}
{"compound": "Mg6CrSn", "a (Å)": "4.983", "b (Å)": "6.297", "c (Å)": "10.797", "formation energy (eV/atom)": "0.054"}
{"compound": "Mg6FeSn", "a (Å)": "4.929", "b (Å)": "6.224", "c (Å)": "10.647", "formation energy (eV/atom)": "0.078"}
{"compound": "Mg6CoSn", "a (Å)": "4.858", "b (Å)": "6.182", "c (Å)": "10.597", "formation energy (eV/atom)": "0.047"}
{"compound": "Mg6NiSn", "a (Å)": "4.846", "b (Å)": "6.161", "c (Å)": "10.696", "formation energy (eV/atom)": "-0.019"}